Relaxed crystal structures (calculated, from a machine-learned potential, ±3 kJ/mol per atom)

CsK5Zn4Sn5S17
Space group I-4m2 (No. 119), 64 atoms in the conventional cell
Cell: a = 13.750 Å, c = 9.452 Å
Cs ×2 at 0.5000 0.5000 0.5000; neighbours 8 S at 3.75–3.86 Å
K ×8 at 0.2626 0.7626 0.2500; neighbours 8 S at 3.12–3.96 Å
K ×2 at 0.0000 0.5000 0.2500; neighbours 8 S at 3.39 Å
Zn ×8 at 0.5000 0.1391 0.3918; neighbours 4 S at 2.33 Å
Sn ×8 at 0.2247 0.5000 0.9769; neighbours 4 S at 2.37–2.45 Å
Sn ×2 at 0.5000 0.5000 0.0000; neighbours 4 S at 2.40 Å
S ×16 at 0.3625 0.8572 0.5362; neighbours 1 Zn at 2.33 Å, 1 Sn at 2.37 Å, 3 K at 3.12–3.39 Å
S ×8 at 0.2832 0.5000 0.7410; neighbours 1 Zn at 2.34 Å, 1 Sn at 2.37 Å, 2 K at 3.33 Å, 1 Cs at 3.75 Å
S ×8 at 0.3582 0.5000 0.1481; neighbours 2 Sn at 2.40–2.45 Å, 1 Cs at 3.86 Å, 2 K at 3.96 Å
S ×2 at 0.0000 0.5000 0.7500; neighbours 4 Zn at 2.34 Å
Volume 893.6 Å³ per formula unit, formation energy -3096 kJ/mol

CdCl2
Space group R-3m (No. 166), 9 atoms in the conventional cell
Cell: a = 3.820 Å, c = 17.325 Å
Cd ×3 at 0.0000 0.0000 0.0000; neighbours 6 Cl at 2.62 Å
Cl ×6 at 0.6667 0.3333 0.0818; neighbours 3 Cd at 2.62 Å
Volume 73.0 Å³ per formula unit, formation energy -394 kJ/mol
Same arrangement of atoms: CdBr2, FeCl2, MnO2, MoO2

In3TaO7
Space group C222_1 (No. 20), 44 atoms in the conventional cell
Cell: a = 7.352 Å, b = 10.198 Å, c = 7.177 Å
Ta ×4 at 0.0080 0.0000 0.5000; neighbours 6 O at 1.90–2.05 Å
In ×8 at 0.2379 0.7633 0.2584; neighbours 7 O at 2.12–2.46 Å
In ×4 at 0.4560 0.0000 0.0000; neighbours 6 O at 2.23–2.33 Å
O ×4 at 0.5000 0.5671 0.7500; neighbours 2 Ta at 1.92 Å, 2 In at 2.46 Å
O ×4 at 0.5000 0.8570 0.7500; neighbours 4 In at 2.14–2.33 Å
O ×8 at 0.1823 0.8660 0.5423; neighbours 1 Ta at 1.90 Å, 2 In at 2.12–2.33 Å
O ×4 at 0.5000 0.8731 0.2500; neighbours 4 In at 2.23 Å
O ×8 at 0.7919 0.8744 0.5220; neighbours 1 Ta at 2.05 Å, 3 In at 2.15–2.32 Å
Volume 134.5 Å³ per formula unit, formation energy -2334 kJ/mol

Relaxed crystal structures (±1.2 kcal/mol per atom)

NaTl2Sn
Space group I4/mmm (No. 139), 8 atoms in the conventional cell
Cell: a = 5.290 Å, c = 7.576 Å
Na ×2 at 0.0000 0.0000 0.0000; neighbours 8 Tl at 3.25 Å, 6 Sn at 3.74–3.79 Å
Tl ×4 at 0.5000 0.0000 0.2500; neighbours 4 Na at 3.25 Å, 4 Sn at 3.25 Å
Sn ×2 at 0.5000 0.5000 0.0000; neighbours 8 Tl at 3.25 Å, 6 Na at 3.74–3.79 Å
Volume 106.0 Å³ per formula unit, formation energy -9 kcal/mol
Same arrangement of atoms: MgIrZn2

Sc2BC2
Space group I4/mmm (No. 139), 10 atoms in the conventional cell
Cell: a = 3.319 Å, c = 10.668 Å
Sc ×4 at 0.5000 0.5000 0.1521; neighbours 5 C at 2.23–2.35 Å, 4 B at 2.85 Å, 9 Sc at 3.14–3.32 Å
B ×2 at 0.0000 0.0000 0.0000; neighbours 2 C at 1.48 Å, 8 Sc at 2.85 Å
C ×4 at 0.5000 0.5000 0.3611; neighbours 1 B at 1.48 Å, 5 Sc at 2.23–2.35 Å
Volume 58.8 Å³ per formula unit, formation energy -79 kcal/mol
Same arrangement of atoms: Th2NiC2

Na2MgNi2O4
Space group Cm (No. 8), 18 atoms in the conventional cell
Cell: a = 5.579 Å, b = 3.066 Å, c = 12.140 Å, β = 90.92 °
Na ×2 at 0.4141 0.0000 0.1951; neighbours 6 O at 2.31–2.63 Å
Na ×2 at 0.2643 0.5000 0.8053; neighbours 4 O at 2.21–2.93 Å
Mg ×2 at 0.2450 0.5000 0.3948; neighbours 4 O at 1.93–2.05 Å
Ni ×2 at 0.4322 0.0000 0.5978; neighbours 3 O at 1.85 Å
Ni ×2 at 0.5868 0.5000 0.9964; neighbours 6 O at 2.00–2.25 Å
O ×2 at 0.5701 0.5000 0.3412; neighbours 3 Mg at 1.93 Å, 3 Na at 2.49–2.63 Å
O ×2 at 0.2549 0.5000 0.5636; neighbours 3 Ni at 1.85 Å, 1 Mg at 2.05 Å, 1 Na at 2.93 Å
O ×2 at 0.4409 0.0000 0.9102; neighbours 3 Ni at 2.02–2.25 Å, 3 Na at 2.21 Å
O ×2 at 0.2381 0.5000 0.0769; neighbours 3 Ni at 2.00–2.19 Å, 3 Na at 2.31–2.33 Å
Volume 103.8 Å³ per formula unit, formation energy -318 kcal/mol

Na3NbOF6
Space group P2_12_12_1 (No. 19), 44 atoms in the conventional cell
Cell: a = 5.610 Å, b = 5.712 Å, c = 16.721 Å
Na ×4 at 0.2620 0.4874 0.6246; neighbours 6 F at 2.21–2.64 Å, 1 O at 2.36 Å
Na ×4 at 0.2651 0.9657 0.2430; neighbours 6 F at 2.23–2.44 Å, 1 O at 2.65 Å
Na ×4 at 0.2866 0.9911 0.5035; neighbours 6 F at 2.25–2.48 Å, 2 O at 2.55–3.03 Å
Nb ×4 at 0.2436 0.4894 0.3749; neighbours 1 O at 1.74 Å, 6 F at 2.01–2.09 Å
O ×4 at 0.4896 0.8407 0.1103; neighbours 1 Nb at 1.74 Å, 4 Na at 2.36–3.03 Å
F ×4 at 0.0872 0.1561 0.1342; neighbours 1 Nb at 2.09 Å, 3 Na at 2.21–2.45 Å
F ×4 at 0.1542 0.4236 0.7610; neighbours 1 Nb at 2.05 Å, 3 Na at 2.27–2.39 Å
F ×4 at 0.4204 0.7303 0.7990; neighbours 1 Nb at 2.01 Å, 3 Na at 2.23–2.64 Å
F ×4 at 0.3668 0.8220 0.3763; neighbours 1 Nb at 2.02 Å, 3 Na at 2.38–2.47 Å
F ×4 at 0.7829 0.1046 0.0106; neighbours 1 Nb at 2.03 Å, 3 Na at 2.25–2.48 Å
F ×4 at 0.4484 0.7501 0.9391; neighbours 1 Nb at 2.05 Å, 3 Na at 2.25–2.37 Å
Volume 134.0 Å³ per formula unit, formation energy -794 kcal/mol

Na3Ga
Space group Fm-3m (No. 225), 16 atoms in the conventional cell
Cell: a = 7.570 Å
Na ×8 at 0.7500 0.7500 0.7500; neighbours 4 Ga at 3.28 Å, 10 Na at 3.28–3.79 Å
Na ×4 at 0.0000 0.0000 0.0000; neighbours 8 Na at 3.28 Å
Ga ×4 at 0.5000 0.0000 0.0000; neighbours 8 Na at 3.28 Å
Volume 108.5 Å³ per formula unit, formation energy 5 kcal/mol
Same arrangement of atoms: K3Re, Rb3Sn, K3Mn, K3Tm

Li3Ti4O8
Space group R-3m (No. 166), 45 atoms in the conventional cell
Cell: a = 5.887 Å, c = 14.538 Å
Li ×9 at 0.1667 0.3333 0.3333; neighbours 6 O at 2.14–2.16 Å
Ti ×9 at 0.5000 0.0000 0.5000; neighbours 6 O at 2.03 Å
Ti ×3 at 0.3333 0.6667 0.6667; neighbours 6 O at 1.97 Å
O ×18 at 0.8185 0.6370 0.4171; neighbours 3 Ti at 1.97–2.03 Å, 2 Li at 2.16 Å
O ×6 at 0.6667 0.3333 0.5773; neighbours 3 Ti at 2.04 Å, 3 Li at 2.14 Å
Volume 145.4 Å³ per formula unit, formation energy -1011 kcal/mol